Reaction energies between solids at 0 K (calculated, from a machine-learned potential)

BaO + 4 SiO2 -> BaSi4O9
Formation energies (kJ/mol): BaO -552.8; SiO2 -921.9; BaSi4O9 -4402.2.
ΔE = 1×(-4402.2) − 1×(-552.8) − 4×(-921.9) ≈ -162 ± 20 kJ/mol

SbF3 + 2 NaF -> Na2SbF5
Formation energies (kJ/mol): SbF3 -933.3; NaF -576.3; Na2SbF5 -2121.7.
ΔE = 1×(-2121.7) − 1×(-933.3) − 2×(-576.3) ≈ -36 ± 6 kJ/mol

Sr3N2 + CrN -> Sr3CrN3
Formation energies (kJ/mol): Sr3N2 -286; CrN -117; Sr3CrN3 -581.
ΔE = 1×(-581) − 1×(-286) − 1×(-117) = -178 ± 20 kJ/mol

2 SnF2 + CaF2 -> CaSn2F6
Formation energies (kJ/mol): SnF2 -682; CaF2 -1233; CaSn2F6 -2603.
ΔE = 1×(-2603) − 2×(-682) − 1×(-1233) = -6 ± 6 kJ/mol

HgO + 2 SO3 -> HgS2O7
Formation energies (kJ/mol): HgO -90; SO3 -468; HgS2O7 -1207.
ΔE = 1×(-1207) − 1×(-90) − 2×(-468) = -181 ± 20 kJ/mol

MnO2 + 3 SeO2 -> MnSe3O8
Formation energies (kJ/mol): MnO2 -530; SeO2 -230; MnSe3O8 -1226.
ΔE = 1×(-1226) − 1×(-530) − 3×(-230) = -6 ± 30 kJ/mol